Crystal structures (computed, ±0.05 eV/atom)

NaZnH9O6
Space group P1 (No. 1), 34 atoms in the conventional cell
Cell: a = 3.306 Å, b = 8.029 Å, c = 11.164 Å, α = 84.42 °, β = 81.50 °, γ = 86.02 °
Na ×1 at 0.4399 0.7864 0.2725; neighbours 6 O at 2.30–2.46 Å
Na ×1 at 0.5603 0.2141 0.7274; neighbours 6 O at 2.30–2.46 Å
Zn ×1 at 0.1064 0.4118 0.1735; neighbours 4 O at 1.96–1.98 Å
Zn ×1 at 0.8947 0.5885 0.8263; neighbours 4 O at 1.96–1.98 Å
H ×1 at 0.6369 0.6139 0.0748; neighbours 1 O at 0.97 Å
H ×1 at 0.3641 0.3864 0.9250; neighbours 1 O at 0.97 Å
H ×1 at 0.4886 0.1936 0.0647; neighbours 1 O at 0.96 Å
H ×1 at 0.5123 0.8068 0.9350; neighbours 1 O at 0.96 Å
H ×1 at 0.7300 0.3147 0.3668; neighbours 1 O at 0.96 Å
H ×1 at 0.2708 0.6845 0.6326; neighbours 1 O at 0.96 Å
H ×1 at 0.9375 0.5443 0.3904; neighbours 1 O at 0.98 Å
H ×1 at 0.0621 0.4555 0.6093; neighbours 1 O at 0.98 Å
H ×1 at 0.9159 0.6718 0.4875; neighbours 1 O at 0.97 Å
H ×1 at 0.0844 0.3282 0.5121; neighbours 1 O at 0.97 Å
H ×1 at 0.0479 0.0174 0.1183; neighbours 1 O at 0.98 Å
H ×1 at 0.9527 0.9830 0.8815; neighbours 1 O at 0.98 Å
H ×1 at 0.9290 0.8572 0.0637; neighbours 1 O at 0.98 Å
H ×1 at 0.0716 0.1433 0.9360; neighbours 1 O at 0.98 Å
H ×1 at 0.7407 0.8631 0.6362; neighbours 1 O at 0.98 Å
H ×1 at 0.2582 0.1363 0.3642; neighbours 1 O at 0.98 Å
H ×1 at 0.3736 0.9701 0.5898; neighbours 1 O at 0.96 Å
H ×1 at 0.6209 0.0290 0.4131; neighbours 1 O at 0.96 Å
O ×1 at 0.5963 0.5435 0.1512; neighbours 1 H at 0.97 Å, 2 Zn at 1.96 Å, 1 Na at 2.46 Å
O ×1 at 0.4048 0.4567 0.8486; neighbours 1 H at 0.97 Å, 2 Zn at 1.96 Å, 1 Na at 2.46 Å
O ×1 at 0.2059 0.2323 0.0644; neighbours 1 H at 0.96 Å, 1 Zn at 1.96 Å
O ×1 at 0.7952 0.7682 0.9352; neighbours 1 H at 0.96 Å, 1 Zn at 1.96 Å
O ×1 at 0.0169 0.3362 0.3487; neighbours 1 H at 0.96 Å, 1 Zn at 1.98 Å
O ×1 at 0.9835 0.6637 0.6511; neighbours 1 H at 0.96 Å, 1 Zn at 1.98 Å
O ×1 at 0.8902 0.6636 0.4026; neighbours 2 H at 0.97 Å, 2 Na at 2.34–2.36 Å
O ×1 at 0.1097 0.3362 0.5970; neighbours 2 H at 0.97 Å, 2 Na at 2.34–2.36 Å
O ×1 at 0.9923 0.8993 0.1378; neighbours 2 H at 0.98 Å, 2 Na at 2.34–2.36 Å
O ×1 at 0.0081 0.1012 0.8620; neighbours 2 H at 0.98 Å, 2 Na at 2.34–2.36 Å
O ×1 at 0.6247 0.9780 0.6225; neighbours 2 H at 0.96–0.98 Å, 1 Na at 2.30 Å
O ×1 at 0.3738 0.0214 0.3782; neighbours 2 H at 0.96–0.98 Å, 1 Na at 2.30 Å
Volume 145.6 Å³ per formula unit, formation energy −1.284 eV/atom

---

CuCeSe2
Space group P2_1/c (No. 14), 16 atoms in the conventional cell
Cell: a = 6.728 Å, b = 7.486 Å, c = 7.125 Å, β = 97.36 °
Ce ×4 at 0.8071 0.5487 0.1990; neighbours 7 Se at 2.95–3.17 Å
Cu ×4 at 0.4299 0.8379 0.9498; neighbours 4 Se at 2.45–2.60 Å
Se ×4 at 0.0839 0.7250 0.5003; neighbours 1 Cu at 2.45 Å, 4 Ce at 2.95–3.00 Å
Se ×4 at 0.5990 0.6092 0.7789; neighbours 3 Cu at 2.46–2.60 Å, 3 Ce at 3.00–3.17 Å
Volume 89.0 Å³ per formula unit, formation energy −1.546 eV/atom

---

Crystal structures (±5 kJ/mol per atom)

GaH3NF3
Space group Aem2 (No. 39), 32 atoms in the conventional cell
Cell: a = 5.402 Å, b = 5.419 Å, c = 9.686 Å
Ga ×4 at 0.7516 0.2500 0.3913
H ×4 at 0.5227 0.7500 0.1210
H ×8 at 0.7838 0.9016 0.1365
N ×4 at 0.7046 0.7500 0.0926
F ×4 at 0.0000 0.5000 0.4090
F ×4 at 0.5000 0.5000 0.3713
F ×4 at 0.7923 0.2500 0.2036
Volume 70.9 Å³ per formula unit, formation energy -1323 kJ/mol

Li2Fe2P2O8F
Space group Pca2_1 (No. 29), 60 atoms in the conventional cell
Cell: a = 13.059 Å, b = 4.919 Å, c = 11.055 Å
Li ×4 at 0.4697 0.1560 0.3492
Li ×4 at 0.4965 0.4603 0.6976
Fe ×4 at 0.7018 0.8411 0.3840
Fe ×4 at 0.2486 0.4943 0.6565
P ×4 at 0.4004 0.0044 0.0880
P ×4 at 0.6472 0.3266 0.9033
O ×4 at 0.4271 0.9875 0.9528
O ×4 at 0.6648 0.3681 0.0391
O ×4 at 0.4756 0.1435 0.1693
O ×4 at 0.5479 0.4487 0.8634
O ×4 at 0.3751 0.7137 0.1325
O ×4 at 0.6615 0.0231 0.8743
O ×4 at 0.2973 0.1699 0.0819
O ×4 at 0.7380 0.4721 0.8344
F ×4 at 0.6317 0.7160 0.2235
Volume 177.5 Å³ per formula unit, formation energy -3397 kJ/mol